Crystal structures of Ca2Ta2O7 (calculated, from a machine-learned potential, ±7 meV/atom)

A) C2, 140.4 Å³ per formula unit, energy above the lowest 0 meV/atom
   Ca: 6 to 8 O at 2.16–2.98 Å
   Ta: 6 O at 1.89–2.12 Å
   O: 1 to 2 Ta at 1.89–2.12 Å, 1 to 3 Ca at 2.16–2.98 Å

B) C222_1, 140.3 Å³ per formula unit, energy above the lowest 0 meV/atom
   Ca: 7 to 8 O at 2.16–3.15 Å
   Ta: 6 O at 1.89–2.12 Å
   O: 1 to 2 Ta at 1.89–2.12 Å, 1 to 3 Ca at 2.16–3.15 Å

C) Fd-3m, 140.7 Å³ per formula unit, energy above the lowest 7 meV/atom
   Ca: 8 O at 2.25–2.64 Å
   Ta: 6 O at 1.97 Å
   O: 0 to 2 Ta at 1.97 Å, 2 to 4 Ca at 2.25–2.64 Å

* * *

Crystal structures of Ca2Ti2O5

a) Cc, 116.7 Å³ per formula unit, relative energy 27 meV/atom
   Ca: 7 to 8 O at 2.33–3.06 Å
   Ti: 4 to 6 O at 1.87–2.14 Å
   O: 2 Ti at 1.87–2.14 Å, 2 to 4 Ca at 2.33–3.06 Å

b) P2_1/c, 110.6 Å³ per formula unit, relative energy 0 meV/atom
   Ca: 8 to 9 O at 2.33–3.08 Å
   Ti: 4 to 6 O at 1.92–2.00 Å
   O: 2 Ti at 1.92–2.00 Å, 3 to 4 Ca at 2.33–3.08 Å

c) Pbam, 107.4 Å³ per formula unit, relative energy 36 meV/atom
   Ca: 10 O at 2.36–3.13 Å
   Ti: 5 O at 1.93–1.98 Å
   O: 2 Ti at 1.93–1.98 Å, 4 Ca at 2.36–3.13 Å

* * *

Crystal structures of Ca2TiSbO6

A) P-1, 118.6 Å³ per formula unit, relative energy 3 meV/atom; a = 5.483 Å, b = 5.498 Å, c = 5.503 Å, α = 119.4 °, β = 119.5 °, γ = 90.7 °
   Ca: 11 O at 2.30–3.12 Å
   Ti: 6 O at 1.96–2.09 Å
   Sb: 6 O at 1.96–1.98 Å
   O: 1 Sb at 1.96–1.98 Å, 1 Ti at 1.96–2.09 Å, 3 to 4 Ca at 2.30–3.12 Å
B) P1, 123.3 Å³ per formula unit, relative energy 0 meV/atom; a = 5.437 Å, b = 5.642 Å, c = 8.039 Å, α = 91.6 °, β = 90.4 °, γ = 90.1 °
   Ca: 7 to 8 O at 2.26–3.11 Å
   Ti: 6 O at 1.74–2.53 Å
   Sb: 5 to 6 O at 1.93–2.46 Å
   O: 0 to 2 Ti at 1.74–2.53 Å, 2 to 3 Ca at 2.26–3.11 Å, 0 to 2 Sb at 1.93–2.46 Å

* * *

Crystal structures of Ca2TiWO6 (±6 kJ/mol)

A) P2_1/c, 114.5 Å³ per formula unit, relative energy 0.0 kJ/mol; a = 5.401 Å, b = 5.508 Å, c = 9.402 Å, β = 125.0 °
   Ca (0.259, 0.545, 0.251): 10 O at 2.36–3.14 Å
   Ti (0.500, 0.500, 0.000): 6 O at 1.98 Å
   W (0.000, 0.500, 0.500): 6 O at 1.97 Å
   O (0.755, 0.790, 0.460): 1 W at 1.97 Å, 1 Ti at 1.99 Å, 3 Ca at 2.39–2.68 Å
   O (0.333, 0.708, 0.539): 1 W at 1.98 Å, 1 Ti at 1.98 Å, 3 Ca at 2.39–2.66 Å
   O (0.173, 0.981, 0.249): 1 W at 1.97 Å, 1 Ti at 1.98 Å, 4 Ca at 2.36–3.14 Å

B) C2/m, 115.2 Å³ per formula unit, relative energy 13.5 kJ/mol; a = 9.427 Å, b = 5.471 Å, c = 5.493 Å, β = 125.6 °
   Ca (0.250, 0.500, 0.762): 12 O at 2.35–3.14 Å
   Ti (0.000, 0.500, 0.000): 6 O at 1.98 Å
   W (0.500, 0.500, 0.500): 6 O at 1.96 Å
   O (0.751, 0.000, 0.335): 1 W at 1.97 Å, 1 Ti at 1.98 Å, 4 Ca at 2.35–3.14 Å
   O (0.046, 0.247, 0.795): 1 W at 1.96 Å, 1 Ti at 1.98 Å, 4 Ca at 2.45–3.02 Å